Median bond lengths in relaxed crystals (calculated, from a machine-learned potential)

bond: Hf–Cl
neighbours: 6
average length, median (Å): 2.45
average length, middle 80% (Å): 2.44–2.46
crystals: 15
example: HfTe6Cl6